# UCO6 polymorphs (computed, ±5 kJ/mol)

1) P2/m, 132.8 Å³ per formula unit, relative energy 0.0 kJ/mol; a = 4.534 Å, b = 4.535 Å, c = 6.622 Å, β = 102.8 °
   U (0.000, 0.000, 0.000): 6 O at 1.78–2.27 Å
   C (0.500, 0.500, 0.500): 2 O at 1.16 Å
   O (0.107, 0.000, 0.275): 1 U at 1.78 Å
   O (0.000, 0.500, 0.000): 2 U at 2.27 Å
   O (0.397, 0.500, 0.646): 1 C at 1.16 Å
   O (0.500, 0.000, 0.000): 2 U at 2.27 Å
2) Pbca, 125.7 Å³ per formula unit, relative energy 59.5 kJ/mol; a = 7.946 Å, b = 9.239 Å, c = 13.692 Å
   U (0.657, 0.031, 0.415): 7 O at 1.81–3.26 Å
   C (0.738, 0.265, 0.693): 2 O at 1.15–1.17 Å
   O (0.571, 0.622, 0.850): 1 U at 1.81 Å
   O (0.655, 0.278, 0.947): 2 U at 1.81–3.26 Å
   O (0.619, 0.553, 0.050): 2 U at 2.03–2.25 Å
   O (0.692, 0.675, 0.652): 1 C at 1.15 Å
   O (0.832, 0.856, 0.737): 1 C at 1.17 Å, 1 U at 2.66 Å
   O (0.614, 0.557, 0.418): 1 U at 1.84 Å


# UCoAl polymorphs (±7 meV/atom)

1) P-62m, 50.5 Å³ per formula unit, relative energy 0 meV/atom
   U: 6 Co at 2.81–3.83 Å, 6 Al at 3.02–3.14 Å, 8 U at 3.44–4.87 Å
   Al: 4 Co at 2.52–2.60 Å, 2 Al at 2.70 Å, 6 U at 3.02–3.14 Å
   Co: 3 Al at 2.60 Å, 6 U at 2.81 Å
   Co: 6 Al at 2.52 Å, 6 U at 2.81–3.83 Å

2) Amm2, 48.5 Å³ per formula unit, relative energy 58 meV/atom
   U: 5 Co at 2.84–3.09 Å, 7 Al at 3.07–3.11 Å, 8 U at 3.21–4.85 Å
   U: 7 U at 2.63–4.85 Å, 7 Co at 2.93–3.08 Å, 5 Al at 3.03–3.14 Å
   Al: 4 Co at 2.46–2.59 Å, 2 Al at 2.64 Å, 6 U at 3.03–3.14 Å
   Al: 4 Al at 2.57–2.71 Å, 2 Co at 2.57–2.71 Å, 6 U at 3.07–3.11 Å
   Co: 6 Al at 2.57–2.71 Å, 6 U at 3.08 Å
   Co: 2 Al at 2.46 Å, 4 Co at 2.56–2.71 Å, 6 U at 2.84–2.97 Å
   Co: 2 Al at 2.48 Å, 4 Co at 2.60–2.68 Å, 6 U at 2.84–2.95 Å

3) Imma, 47.9 Å³ per formula unit, relative energy 52 meV/atom
   U: 6 Co at 2.78–3.07 Å, 4 U at 2.88–3.44 Å, 6 Al at 3.06–3.08 Å
   Al: 2 Al at 2.54 Å, 4 Co at 2.55 Å, 6 U at 3.06–3.08 Å
   Co: 4 Al at 2.55 Å, 2 Co at 2.70 Å, 6 U at 2.78–3.07 Å


# UCoNiGe2 polymorphs (±0.8 kcal/mol)

A) I-4m2, 79.1 Å³ per formula unit, relative energy 3.4 kcal/mol
   U: 10 Ge at 3.09–3.71 Å, 4 Ni at 3.18 Å, 4 Co at 3.18 Å, 4 U at 4.00 Å
   Co: 4 Ge at 2.35 Å, 4 Ni at 2.83 Å, 4 U at 3.18 Å
   Ni: 4 Ge at 2.35 Å, 4 Co at 2.83 Å, 4 U at 3.18 Å
   Ge: 2 Ni at 2.35 Å, 2 Co at 2.35 Å, 1 Ge at 2.48 Å, 5 U at 3.09–3.71 Å

B) P4/nmm, 77.8 Å³ per formula unit, relative energy 0.0 kcal/mol
   U: 9 Ge at 3.06–3.57 Å, 4 Co at 3.08 Å, 5 Ni at 3.13–3.59 Å, 4 U at 4.05 Å
   Co: 4 Ge at 2.38 Å, 4 Co at 2.87 Å, 4 U at 3.08 Å
   Ni: 5 Ge at 2.31–2.34 Å, 5 U at 3.13–3.59 Å
   Ge: 1 Ni at 2.31 Å, 4 Co at 2.38 Å, 5 U at 3.06–3.57 Å
   Ge: 4 Ni at 2.34 Å, 4 Ge at 2.87 Å, 4 U at 3.16 Å

C) P4/nmm, 77.8 Å³ per formula unit, relative energy 2.2 kcal/mol
   U: 9 Ge at 3.07–3.67 Å, 5 Co at 3.08–3.60 Å, 4 Ni at 3.14 Å, 4 U at 4.03 Å
   Co: 5 Ge at 2.30–2.35 Å, 5 U at 3.08–3.60 Å
   Ni: 4 Ge at 2.38 Å, 4 Ni at 2.85 Å, 4 U at 3.14 Å
   Ge: 4 Co at 2.35 Å, 4 Ge at 2.85 Å, 4 U at 3.12 Å
   Ge: 1 Co at 2.30 Å, 4 Ni at 2.38 Å, 5 U at 3.07–3.67 Å

D) P4/nmm, 92.0 Å³ per formula unit, relative energy 53.8 kcal/mol
   U: 1 Ni at 2.34 Å, 4 Co at 2.86 Å, 9 Ge at 3.01–3.94 Å, 4 U at 4.16 Å
   Co: 4 Ge at 2.47 Å, 4 U at 2.86 Å, 4 Co at 2.94 Å
   Ni: 4 Ge at 2.31 Å, 1 U at 2.34 Å
   Ge: 4 Ni at 2.31 Å, 4 U at 3.94 Å
   Ge: 4 Co at 2.47 Å, 5 U at 3.01–3.30 Å